Relaxed crystal structure (computed, from a machine-learned potential, ±0.07 eV/atom)

### Pu31Pt20
Space group I4/mcm (No. 140), 204 atoms in the conventional cell
Cell: a = 11.258 Å, c = 36.957 Å
Pu ×8 at 0.5000 0.0000 0.1654; neighbours 4 Pt at 2.95–3.00 Å, 10 Pu at 3.12–3.71 Å
Pu ×32 at 0.7216 0.4123 0.2121; neighbours 6 Pt at 2.97–3.56 Å, 10 Pu at 3.04–4.65 Å
Pu ×8 at 0.6626 0.8374 0.5000; neighbours 5 Pt at 2.77–3.88 Å, 10 Pu at 3.53–3.80 Å
Pu ×32 at 0.4240 0.7178 0.1374; neighbours 6 Pt at 2.85–3.19 Å, 9 Pu at 3.28–4.01 Å
Pu ×8 at 0.0000 0.5000 0.4246; neighbours 6 Pt at 2.94–3.16 Å, 11 Pu at 3.33–4.01 Å
Pu ×32 at 0.2957 0.5654 0.0513; neighbours 6 Pt at 2.95–3.32 Å, 9 Pu at 3.41–3.89 Å
Pu ×4 at 0.5000 0.0000 0.2500; neighbours 4 Pt at 2.88 Å, 10 Pu at 3.12–3.57 Å
Pt ×8 at 0.9060 0.4060 0.0000; neighbours 9 Pu at 2.98–3.88 Å, 1 Pt at 2.99 Å
Pt ×16 at 0.8153 0.6847 0.0744; neighbours 8 Pu at 2.77–3.20 Å, 1 Pt at 3.11 Å
Pt ×8 at 0.5000 0.5000 0.1766; neighbours 2 Pt at 2.71–2.84 Å, 8 Pu at 2.97 Å
Pt ×16 at 0.3396 0.1604 0.1257; neighbours 10 Pu at 2.95–3.56 Å, 1 Pt at 3.11 Å
Pt ×8 at 0.0000 0.0000 0.4002; neighbours 1 Pt at 2.84 Å, 8 Pu at 2.94–3.01 Å
Pt ×16 at 0.6564 0.8436 0.2893; neighbours 10 Pu at 2.88–3.26 Å
Pt ×4 at 0.0000 0.0000 0.2500; neighbours 2 Pt at 2.71 Å, 8 Pu at 3.03 Å
Pt ×4 at 0.5000 0.5000 0.5000; neighbours 8 Pu at 3.07 Å
Volume 1170.9 Å³ per formula unit, formation energy -0.759 eV/atom


Relaxed crystal structure (±1.2 kcal/mol per atom)

KCu2H2S2O10
Space group P-1 (No. 2), 17 atoms in the conventional cell
Cell: a = 5.393 Å, b = 5.570 Å, c = 7.348 Å, α = 98.02 °, β = 107.47 °, γ = 111.68 °
K ×1 at 0.0000 0.5000 0.5000; neighbours 10 O at 2.70–3.40 Å
Cu ×1 at 0.5000 0.0000 0.0000; neighbours 6 O at 1.82–2.44 Å
Cu ×1 at 0.0000 0.5000 0.0000; neighbours 6 O at 1.92–2.37 Å
H ×2 at 0.4913 0.2764 0.7949; neighbours 1 O at 0.97 Å
S ×2 at 0.2110 0.0758 0.2879; neighbours 4 O at 1.44–1.52 Å
O ×2 at 0.0198 0.1869 0.1847; neighbours 1 S at 1.47 Å, 2 Cu at 2.37–2.44 Å, 1 K at 2.75 Å
O ×2 at 0.5289 0.8431 0.7722; neighbours 1 S at 1.52 Å, 1 Cu at 1.85 Å, 1 K at 2.70 Å
O ×2 at 0.0559 0.7795 0.2316; neighbours 1 S at 1.48 Å, 1 Cu at 2.00 Å, 1 K at 2.70 Å
O ×2 at 0.5933 0.3177 0.9377; neighbours 1 H at 0.97 Å, 2 Cu at 1.82–1.92 Å
O ×2 at 0.3257 0.1904 0.5008; neighbours 1 S at 1.44 Å, 2 K at 2.88–3.40 Å
Volume 187.7 Å³ per formula unit, formation energy -537 kcal/mol